MgCo2Nb4O12 polymorphs (calculated, machine-learned potential, ±7 meV/atom)

a) P2, 210.6 Å³ per formula unit, relative energy 13 meV/atom; a = 4.848 Å, b = 8.694 Å, c = 4.996 Å, β = 90.1 °
   Mg: 6 O at 1.93–2.12 Å
   Nb: 6 O at 1.90–2.07 Å, 0 to 1 Co at 2.61–2.67 Å
   Co: 6 O at 2.02–2.21 Å, 1 Nb at 2.61–2.67 Å
   O: 2 Nb at 1.90–2.07 Å, 1 Co at 2.02–2.21 Å, 0 to 1 Mg at 1.93–2.12 Å

b) P1, 212.9 Å³ per formula unit, relative energy 0 meV/atom; a = 5.642 Å, b = 5.867 Å, c = 7.343 Å, α = 68.7 °, β = 72.1 °, γ = 75.7 °
   Mg: 6 O at 1.93–2.17 Å
   Nb: 6 O at 1.87–2.22 Å, 0 to 1 Nb at 2.74 Å
   Co: 6 O at 1.97–2.50 Å
   O: 1 to 3 Nb at 1.87–2.22 Å, 0 to 2 Co at 1.97–2.50 Å, 0 to 1 Mg at 1.93–2.17 Å

c) P1, 215.5 Å³ per formula unit, relative energy 10 meV/atom; a = 5.647 Å, b = 5.804 Å, c = 7.479 Å, α = 69.8 °, β = 71.8 °, γ = 75.1 °
   Mg: 6 O at 1.93–2.18 Å
   Nb: 6 O at 1.82–2.42 Å, 0 to 1 Nb at 2.64 Å
   Co: 6 O at 1.96–2.34 Å
   O: 1 to 3 Nb at 1.82–2.42 Å, 0 to 2 Co at 1.96–2.34 Å, 0 to 1 Mg at 1.93–2.18 Å

d) P1, 235.3 Å³ per formula unit, relative energy 82 meV/atom; a = 5.831 Å, b = 5.895 Å, c = 7.358 Å, α = 74.4 °, β = 75.1 °, γ = 83.8 °
   Mg: 4 O at 1.92–1.95 Å
   Nb: 5 to 6 O at 1.85–2.30 Å, 0 to 1 Co at 2.55 Å
   Co: 4 O at 1.91–2.03 Å, 0 to 1 Nb at 2.55 Å
   O: 1 to 3 Nb at 1.85–2.30 Å, 0 to 1 Mg at 1.92–1.95 Å, 0 to 1 Co at 1.91–2.03 Å

MgCo2O5 polymorphs

1) Cmcm, 97.2 Å³ per formula unit, relative energy 119 meV/atom; a = 3.458 Å, b = 10.189 Å, c = 11.030 Å
   Mg (0.000, 0.398, 0.250): 6 O at 2.02–2.23 Å
   Co (0.500, 0.212, 0.098): 5 O at 1.67–1.94 Å
   O (0.000, 0.205, 0.750): 2 Co at 1.88 Å, 2 Mg at 2.03 Å
   O (0.500, 0.205, 0.572): 3 Co at 1.88–1.94 Å, 1 Mg at 2.23 Å
   O (0.500, 0.053, 0.135): 1 Co at 1.67 Å, 1 Mg at 2.02 Å

2) P-1, 81.3 Å³ per formula unit, relative energy 0 meV/atom; a = 2.955 Å, b = 4.902 Å, c = 11.258 Å, α = 87.7 °, β = 89.7 °, γ = 87.1 °
   Mg (0.719, 0.892, 0.269): 6 O at 2.03–2.18 Å
   Co (0.264, 0.429, 0.396): 5 O at 1.68–1.96 Å
   Co (0.740, 0.573, 0.896): 6 O at 1.82–1.93 Å
   O (0.756, 0.386, 0.753): 2 Co at 1.87 Å, 2 Mg at 2.03 Å
   O (0.722, 0.653, 0.436): 3 Co at 1.86–1.96 Å, 1 Mg at 2.18 Å
   O (0.737, 0.657, 0.055): 3 Co at 1.85–1.93 Å
   O (0.759, 0.209, 0.144): 2 Co at 1.82–1.91 Å, 1 Mg at 2.06 Å
   O (0.807, 0.887, 0.652): 1 Co at 1.68 Å, 2 Mg at 2.04–2.07 Å

MgCo2P2O8 polymorphs (±2 kcal/mol)

A) Amm2, 137.2 Å³ per formula unit, relative energy 24.7 kcal/mol; a = 6.267 Å, b = 5.398 Å, c = 8.113 Å
   Mg (0.000, 0.500, 0.177): 4 O at 1.96–2.09 Å
   Co (0.735, 0.500, 0.506): 6 O at 1.98–2.24 Å
   P (0.500, 0.500, 0.145): 4 O at 1.53 Å
   P (0.000, 0.500, 0.847): 4 O at 1.50–1.58 Å
   O (0.500, 0.266, 0.038): 1 P at 1.53 Å, 2 Co at 2.07 Å
   O (0.297, 0.500, 0.254): 1 P at 1.55 Å, 1 Mg at 1.96 Å, 1 Co at 2.06 Å
   O (0.000, 0.728, 0.970): 1 P at 1.58 Å, 1 Mg at 2.09 Å, 2 Co at 2.24 Å
   O (0.801, 0.500, 0.745): 1 P at 1.50 Å, 1 Co at 1.98 Å
B) P2_1/c, 157.7 Å³ per formula unit, relative energy 0.0 kcal/mol; a = 5.063 Å, b = 8.255 Å, c = 8.767 Å, β = 120.6 °
   Mg (0.000, 0.500, 0.000): 6 O at 2.02–2.15 Å
   Co (0.021, 0.858, 0.115): 5 O at 1.98–2.20 Å
   P (0.660, 0.694, 0.199): 4 O at 1.53–1.55 Å
   O (0.804, 0.578, 0.359): 1 P at 1.54 Å, 2 Co at 1.98–2.01 Å
   O (0.809, 0.863, 0.259): 1 P at 1.55 Å, 1 Co at 2.02 Å, 1 Mg at 2.15 Å
   O (0.313, 0.695, 0.122): 1 P at 1.53 Å, 1 Co at 1.98 Å, 1 Mg at 2.13 Å
   O (0.738, 0.639, 0.060): 1 P at 1.53 Å, 1 Mg at 2.02 Å, 1 Co at 2.20 Å
C) C2/m, 142.6 Å³ per formula unit, relative energy 80.5 kcal/mol; a = 8.060 Å, b = 5.477 Å, c = 6.473 Å, β = 93.5 °
   Mg (0.500, 0.000, 0.000): 6 O at 2.10–2.23 Å, 2 P at 2.34 Å
   Co (0.000, 0.000, 0.000): 6 O at 1.92–2.28 Å
   Co (0.000, 0.000, 0.500): 6 O at 1.99–2.21 Å
   P (0.663, 0.000, 0.714): 4 O at 1.48–1.58 Å, 1 Mg at 2.34 Å
   O (0.543, 0.223, 0.745): 1 P at 1.58 Å, 1 Mg at 2.10 Å, 2 Co at 2.21–2.28 Å
   O (0.756, 0.000, 0.524): 1 P at 1.48 Å, 1 Co at 1.99 Å
   O (0.234, 0.000, 0.075): 1 P at 1.55 Å, 1 Co at 1.92 Å, 1 Mg at 2.23 Å

MgCo2Sb2S2 polymorphs (±1.1 kcal/mol)

1) Pm, 124.8 Å³ per formula unit, energy above the lowest 0.0 kcal/mol; a = 5.155 Å, b = 3.544 Å, c = 7.025 Å, β = 103.5 °
   Mg (0.647, 0.000, 0.965): 3 S at 2.52–2.57 Å, 4 Sb at 3.06–3.46 Å
   Co (0.196, 0.000, 0.072): 2 S at 2.39 Å, 3 Sb at 2.44–2.52 Å
   Co (0.761, 0.500, 0.498): 3 S at 2.28–2.34 Å, 3 Sb at 2.47–2.53 Å
   Sb (0.046, 0.000, 0.389): 3 Co at 2.52–2.53 Å, 1 S at 2.57 Å
   Sb (0.054, 0.500, 0.831): 3 Co at 2.44–2.47 Å, 4 Mg at 3.06–3.46 Å
   S (0.505, 0.500, 0.185): 3 Co at 2.28–2.39 Å, 2 Mg at 2.57 Å
   S (0.527, 0.000, 0.596): 2 Co at 2.34 Å, 1 Mg at 2.52 Å, 1 Sb at 2.57 Å
2) Pm, 129.2 Å³ per formula unit, energy above the lowest 12.5 kcal/mol; a = 5.513 Å, b = 3.453 Å, c = 6.939 Å, β = 102.0 °
   Mg (0.485, 0.500, 0.822): 3 S at 2.44–2.46 Å, 2 Sb at 2.74–2.78 Å
   Co (0.233, 0.000, 0.072): 2 S at 2.25 Å, 3 Sb at 2.51–2.55 Å
   Co (0.742, 0.500, 0.471): 3 S at 2.24–2.45 Å, 3 Sb at 2.54–2.64 Å
   Sb (0.021, 0.000, 0.359): 3 Co at 2.51–2.54 Å, 1 S at 2.63 Å
   Sb (0.987, 0.500, 0.841): 3 Co at 2.55–2.64 Å, 2 Mg at 2.74–2.78 Å
   S (0.488, 0.500, 0.174): 3 Co at 2.24 Å, 1 Mg at 2.44 Å
   S (0.476, 0.000, 0.568): 2 Co at 2.45 Å, 2 Mg at 2.46 Å, 1 Sb at 2.63 Å